# Crystal structures (computed, from a machine-learned potential, ±0.05 eV/atom)

Co3Nd4O10
Space group P1 (No. 1), 68 atoms in the conventional cell
Cell: a = 5.398 Å, b = 5.407 Å, c = 27.200 Å, α = 90.31 °, β = 90.08 °, γ = 90.00 °
Nd: neighbours 9 to 12 O at 2.26–3.31 Å
Co: neighbours 6 O at 1.87–2.20 Å
O: neighbours 1 to 2 Co at 1.87–2.20 Å, 4 to 5 Nd at 2.26–3.31 Å
Volume 198.5 Å³ per formula unit, formation energy -2.744 eV/atom

DyPS4
Space group I4_1/acd (No. 142), 96 atoms in the conventional cell, origin choice 2
Cell: a = 10.631 Å, c = 18.931 Å
Dy ×8 at 0.5000 0.7500 0.8750; neighbours 8 S at 2.80–2.99 Å
Dy ×8 at 0.0000 0.2500 0.1250; neighbours 8 S at 2.88 Å
P ×16 at 0.5371 0.5000 0.2500; neighbours 4 S at 2.03 Å
S ×32 at 0.5877 0.1121 0.9965; neighbours 1 P at 2.03 Å, 2 Dy at 2.88–2.99 Å
S ×32 at 0.7543 0.8188 0.0891; neighbours 1 P at 2.03 Å, 2 Dy at 2.80–2.88 Å
Volume 133.7 Å³ per formula unit, formation energy -1.243 eV/atom

K3NpO8
Space group P2_1/c (No. 14), 24 atoms in the conventional cell
Cell: a = 6.614 Å, b = 8.711 Å, c = 8.281 Å, β = 119.02 °
K ×2 at 0.5000 0.0000 0.0000; neighbours 8 O at 2.69–3.53 Å
K ×4 at 0.9319 0.7229 0.9306; neighbours 10 O at 2.65–3.45 Å
Np ×2 at 0.5000 0.5000 0.0000; neighbours 8 O at 1.88–3.14 Å
O ×4 at 0.8244 0.4015 0.2794; neighbours 1 O at 1.33 Å, 1 Np at 2.42 Å, 4 K at 2.65–3.53 Å
O ×4 at 0.6144 0.7013 0.0572; neighbours 1 Np at 1.88 Å, 3 K at 2.69–2.85 Å
O ×4 at 0.6676 0.4698 0.8736; neighbours 1 Np at 1.88 Å, 3 K at 2.71–2.88 Å
O ×4 at 0.0141 0.4823 0.3198; neighbours 1 O at 1.33 Å, 4 K at 2.81–2.96 Å, 1 Np at 3.14 Å
Volume 208.6 Å³ per formula unit, formation energy -1.758 eV/atom

Sr4In2N
Space group I4_1/amd (No. 141), 28 atoms in the conventional cell, origin choice 2
Cell: a = 5.208 Å, c = 30.482 Å
Sr ×8 at 0.5000 0.2500 0.0426; neighbours 1 N at 2.51 Å, 6 In at 3.49–3.69 Å, 6 Sr at 3.62–3.68 Å
Sr ×8 at 0.0000 0.7500 0.3749; neighbours 2 N at 2.60 Å, 8 Sr at 3.62–3.68 Å, 4 In at 3.81 Å
In ×8 at 0.5000 0.7500 0.2837; neighbours 2 In at 3.32 Å, 10 Sr at 3.49–3.81 Å
N ×4 at 0.5000 0.2500 0.1250; neighbours 6 Sr at 2.51–2.60 Å
Volume 206.7 Å³ per formula unit, formation energy -0.571 eV/atom


# Crystal structure (±3 kJ/mol per atom)

BaInF5
Space group P2_1/c (No. 14), 56 atoms in the conventional cell
Cell: a = 7.539 Å, b = 7.651 Å, c = 15.503 Å, β = 95.64 °
Ba ×4 at 0.4976 0.3516 0.6369
Ba ×4 at 0.1969 0.8457 0.5872
In ×4 at 0.9949 0.8802 0.8382
In ×4 at 0.6925 0.8193 0.6247
F ×4 at 0.8116 0.3004 0.5688
F ×4 at 0.8552 0.9197 0.5402
F ×4 at 0.5077 0.4839 0.1045
F ×4 at 0.5252 0.7002 0.7051
F ×4 at 0.8186 0.9529 0.7298
F ×4 at 0.5399 0.6706 0.5358
F ×4 at 0.8325 0.6702 0.8486
F ×4 at 0.1887 0.8391 0.7575
F ×4 at 0.1902 0.5024 0.5935
F ×4 at 0.8968 0.6373 0.6494
Volume 111.2 Å³ per formula unit, formation energy -2298 kJ/mol